# Relaxed crystal structures (calculated, from a machine-learned potential, ±0.05 eV/atom)

CaCu2Ti2O8
Space group P2_1/c (No. 14), 52 atoms in the conventional cell
Cell: a = 6.072 Å, b = 8.522 Å, c = 12.572 Å, β = 101.16 °
Ca ×4 at 0.3273 0.1895 0.5022; neighbours 8 O at 2.29–2.95 Å
Ti ×4 at 0.4308 0.4342 0.3102; neighbours 5 O at 1.76–2.29 Å
Ti ×4 at 0.9216 0.1017 0.6510; neighbours 5 O at 1.69–2.18 Å
Cu ×4 at 0.7658 0.1741 0.3385; neighbours 4 O at 1.77–1.87 Å
Cu ×4 at 0.0972 0.0432 0.1343; neighbours 4 O at 1.79–1.87 Å
O ×4 at 0.4862 0.2675 0.8540; neighbours 1 Cu at 1.82 Å, 1 Ti at 1.82 Å, 1 Ca at 2.29 Å
O ×4 at 0.8076 0.9693 0.1322; neighbours 1 Ti at 1.76 Å, 1 Cu at 1.86 Å, 1 Ca at 2.95 Å
O ×4 at 0.3102 0.5769 0.9468; neighbours 1 Ti at 1.69 Å, 2 Ca at 2.37 Å
O ×4 at 0.3816 0.0945 0.1231; neighbours 1 Cu at 1.81 Å, 1 Ti at 1.87 Å, 1 Ca at 2.37 Å
O ×4 at 0.9511 0.8755 0.6633; neighbours 1 Cu at 1.77 Å, 1 Ti at 1.94 Å, 1 Ca at 2.48 Å
O ×4 at 0.2196 0.8738 0.2211; neighbours 2 Cu at 1.87 Å, 2 Ti at 1.97–2.29 Å
O ×4 at 0.7254 0.5417 0.8389; neighbours 1 Cu at 1.86 Å, 2 Ti at 1.94–2.18 Å, 1 Ca at 2.43 Å
O ×4 at 0.0006 0.2227 0.0679; neighbours 1 Cu at 1.79 Å, 1 Ti at 1.94 Å, 1 Ca at 2.41 Å
Volume 159.5 Å³ per formula unit, formation energy -2.131 eV/atom

---

CaCu2V2O8
Space group P2_1/c (No. 14), 52 atoms in the conventional cell
Cell: a = 6.524 Å, b = 8.681 Å, c = 11.962 Å, β = 96.84 °
Ca ×4 at 0.3393 0.1726 0.0175; neighbours 7 O at 2.29–2.67 Å
V ×4 at 0.4194 0.4648 0.8317; neighbours 4 O at 1.69–1.74 Å
V ×4 at 0.8903 0.0948 0.1386; neighbours 4 O at 1.67–1.77 Å
Cu ×4 at 0.7458 0.1824 0.8469; neighbours 4 O at 1.92–1.95 Å
Cu ×4 at 0.0970 0.0554 0.6374; neighbours 4 O at 1.90–1.95 Å
O ×4 at 0.4874 0.2227 0.3678; neighbours 1 V at 1.73 Å, 1 Cu at 1.92 Å, 1 Ca at 2.32 Å
O ×4 at 0.8032 0.0082 0.6156; neighbours 1 V at 1.69 Å, 1 Cu at 1.95 Å
O ×4 at 0.3221 0.5926 0.4549; neighbours 1 V at 1.67 Å, 2 Ca at 2.30–2.42 Å
O ×4 at 0.3854 0.0922 0.6177; neighbours 1 V at 1.74 Å, 1 Cu at 1.95 Å, 1 Ca at 2.37 Å
O ×4 at 0.9823 0.9113 0.1288; neighbours 1 V at 1.71 Å, 1 Cu at 1.94 Å, 1 Ca at 2.67 Å
O ×4 at 0.1601 0.8696 0.7218; neighbours 1 V at 1.77 Å, 2 Cu at 1.92–1.95 Å
O ×4 at 0.6245 0.5196 0.3121; neighbours 1 V at 1.71 Å, 1 Cu at 1.95 Å, 1 Ca at 2.42 Å
O ×4 at 0.0466 0.2650 0.5956; neighbours 1 V at 1.71 Å, 1 Cu at 1.90 Å, 1 Ca at 2.29 Å
Volume 168.2 Å³ per formula unit, formation energy -2.112 eV/atom

---

CaCuV2O7
Space group P2/c (No. 13), 66 atoms in the conventional cell
Cell: a = 10.029 Å, b = 8.838 Å, c = 10.171 Å, β = 90.98 °
Ca ×4 at 0.3175 0.4444 0.4342; neighbours 7 O at 2.32–2.51 Å
Ca ×2 at 0.0000 0.9323 0.2500; neighbours 6 O at 2.29–2.34 Å
V ×4 at 0.3348 0.2032 0.7120; neighbours 4 O at 1.65–1.78 Å
V ×4 at 0.3376 0.7453 0.6179; neighbours 4 O at 1.67–1.82 Å
V ×4 at 0.0241 0.2952 0.0408; neighbours 4 O at 1.64–1.79 Å
Cu ×4 at 0.6909 0.9360 0.5901; neighbours 4 O at 1.92–1.94 Å
Cu ×2 at 0.0000 0.4455 0.7500; neighbours 4 O at 1.92–1.94 Å
O ×4 at 0.3083 0.7849 0.0452; neighbours 1 V at 1.72 Å, 1 Cu at 1.92 Å, 1 Ca at 2.32 Å
O ×4 at 0.6729 0.7726 0.7152; neighbours 1 V at 1.72 Å, 1 Cu at 1.94 Å, 1 Ca at 2.45 Å
O ×2 at 0.5000 0.8577 0.2500; neighbours 2 V at 1.78 Å
O ×4 at 0.9877 0.8774 0.9023; neighbours 1 V at 1.64 Å, 1 Ca at 2.29 Å
O ×4 at 0.5460 0.3805 0.4226; neighbours 1 V at 1.67 Å, 2 Ca at 2.36–2.51 Å
O ×4 at 0.2294 0.9246 0.2849; neighbours 1 V at 1.72 Å, 1 Cu at 1.93 Å, 1 Ca at 2.32 Å
O ×4 at 0.1924 0.3604 0.0590; neighbours 2 V at 1.79–1.82 Å, 1 Ca at 2.49 Å
O ×4 at 0.0190 0.7132 0.1228; neighbours 1 V at 1.71 Å, 1 Cu at 1.92 Å, 1 Ca at 2.34 Å
O ×4 at 0.9202 0.4154 0.1244; neighbours 1 V at 1.72 Å, 1 Cu at 1.94 Å, 1 Ca at 2.46 Å
O ×4 at 0.6471 0.9068 0.9661; neighbours 1 V at 1.67 Å, 1 Cu at 1.92 Å
O ×4 at 0.6902 0.3749 0.7309; neighbours 1 V at 1.65 Å, 1 Ca at 2.32 Å
Volume 150.2 Å³ per formula unit, formation energy -2.362 eV/atom

---

CaCu2V4O14
Space group P2 (No. 3), 63 atoms in the conventional cell
Cell: a = 10.079 Å, b = 8.750 Å, c = 10.293 Å, β = 91.84 °
Ca ×1 at 0.0000 0.0461 0.0000; neighbours 6 O at 2.25–2.40 Å
Ca ×2 at 0.6866 0.4620 0.3353; neighbours 7 O at 2.28–2.77 Å
V ×2 at 0.5405 0.8035 0.6657; neighbours 4 O at 1.64–1.77 Å
V ×2 at 0.6304 0.2466 0.6690; neighbours 4 O at 1.63–1.77 Å
V ×2 at 0.1303 0.7690 0.6773; neighbours 4 O at 1.63–1.82 Å
V ×2 at 0.0371 0.1911 0.6610; neighbours 4 O at 1.59–1.79 Å
V ×2 at 0.2132 0.6852 0.9680; neighbours 4 O at 1.63–1.79 Å
V ×2 at 0.7083 0.2977 0.9779; neighbours 5 O at 1.60–2.71 Å
Cu ×2 at 0.6622 0.0824 0.2924; neighbours 4 O at 1.80–1.83 Å
Cu ×2 at 0.8340 0.9318 0.7010; neighbours 4 O at 1.80–1.84 Å
Cu ×1 at 0.5000 0.5658 0.0000; neighbours 4 O at 1.80–1.85 Å
Cu ×1 at 0.0000 0.4143 0.0000; neighbours 4 O at 1.81 Å
O ×2 at 0.2089 0.2289 0.6928; neighbours 1 V at 1.78 Å, 1 Cu at 1.83 Å, 1 Ca at 2.32 Å
O ×2 at 0.5432 0.2351 0.3183; neighbours 1 V at 1.76 Å, 1 Cu at 1.82 Å, 1 Ca at 2.46 Å
O ×1 at 0.0000 0.1234 0.5000; neighbours 2 V at 1.79 Å
O ×2 at 0.3503 0.1323 0.9919; neighbours 1 V at 1.60 Å
O ×2 at 0.8186 0.6734 0.4471; neighbours 1 V at 1.63 Å, 1 Ca at 2.53 Å
O ×2 at 0.9534 0.0707 0.7707; neighbours 1 V at 1.78 Å, 1 Cu at 1.84 Å, 1 Ca at 2.40 Å
O ×2 at 0.1898 0.6350 0.8007; neighbours 2 V at 1.79–1.82 Å, 1 Ca at 2.43 Å
O ×2 at 0.8537 0.8513 0.0040; neighbours 1 V at 1.63 Å, 1 Ca at 2.25 Å
O ×2 at 0.1214 0.2655 0.9752; neighbours 1 V at 1.79 Å, 1 Cu at 1.81 Å, 1 Ca at 2.30 Å
O ×2 at 0.1325 0.5436 0.0512; neighbours 2 V at 1.72–2.71 Å, 1 Cu at 1.82 Å
O ×2 at 0.2890 0.0755 0.3472; neighbours 1 V at 1.71 Å, 1 Cu at 1.82 Å
O ×2 at 0.4658 0.9473 0.7515; neighbours 1 V at 1.72 Å, 1 Cu at 1.80 Å
O ×2 at 0.3105 0.3414 0.1888; neighbours 2 V at 1.76 Å
O ×2 at 0.6590 0.3606 0.5479; neighbours 1 V at 1.63 Å, 1 Ca at 2.39 Å
O ×2 at 0.7106 0.7823 0.6932; neighbours 1 V at 1.74 Å, 1 Cu at 1.80 Å
O ×2 at 0.3769 0.4313 0.9273; neighbours 1 V at 1.76 Å, 1 Cu at 1.85 Å, 1 Ca at 2.77 Å
O ×2 at 0.5208 0.6358 0.2974; neighbours 1 V at 1.64 Å, 1 Ca at 2.28 Å
O ×2 at 0.3784 0.7159 0.0091; neighbours 1 V at 1.73 Å, 1 Cu at 1.80 Å
O ×2 at 0.7919 0.9412 0.2965; neighbours 1 V at 1.72 Å, 1 Cu at 1.80 Å
O ×2 at 0.0217 0.3590 0.3259; neighbours 1 V at 1.59 Å
O ×1 at 0.5000 0.8411 0.5000; neighbours 2 V at 1.77 Å
O ×2 at 0.0402 0.7863 0.3220; neighbours 1 V at 1.72 Å, 1 Cu at 1.82 Å
Volume 302.4 Å³ per formula unit, formation energy -1.954 eV/atom

---

Ca2CuWO6
Space group P-1 (No. 2), 10 atoms in the conventional cell
Cell: a = 5.311 Å, b = 5.316 Å, c = 5.565 Å, α = 118.43 °, β = 118.30 °, γ = 90.07 °
Ca ×2 at 0.7339 0.7288 0.4639; neighbours 10 O at 2.32–3.14 Å
Cu ×1 at 0.5000 0.0000 0.0000; neighbours 6 O at 1.92–2.32 Å
W ×1 at 0.0000 0.5000 0.0000; neighbours 6 O at 1.90–1.92 Å
O ×2 at 0.6987 0.6967 0.9943; neighbours 1 W at 1.91 Å, 1 Cu at 1.92 Å, 3 Ca at 2.42–3.13 Å
O ×2 at 0.1439 0.7250 0.8799; neighbours 1 W at 1.92 Å, 1 Cu at 2.01 Å, 3 Ca at 2.32–3.14 Å
O ×2 at 0.7263 0.2085 0.5526; neighbours 1 W at 1.90 Å, 1 Cu at 2.32 Å, 4 Ca at 2.36–3.04 Å
Volume 116.3 Å³ per formula unit, formation energy -2.494 eV/atom

---

CaCu3W4O12
Space group Im-3 (No. 204), 40 atoms in the conventional cell
Cell: a = 7.560 Å
Ca ×2 at 0.0000 0.0000 0.0000; neighbours 12 O at 2.63 Å
Cu ×6 at 0.0000 0.0000 0.5000; neighbours 4 O at 2.15 Å
W ×8 at 0.7500 0.7500 0.7500; neighbours 6 O at 1.96 Å
O ×24 at 0.3078 0.7902 0.5000; neighbours 2 W at 1.96 Å, 1 Cu at 2.15 Å, 1 Ca at 2.63 Å
Volume 216.0 Å³ per formula unit, formation energy -1.844 eV/atom

---

CaCu2W2O8
Space group P2_1/c (No. 14), 52 atoms in the conventional cell
Cell: a = 6.662 Å, b = 9.048 Å, c = 13.066 Å, β = 90.44 °
Ca ×4 at 0.6187 0.3360 0.5551; neighbours 6 O at 2.28–2.37 Å
Cu ×4 at 0.2614 0.3010 0.3643; neighbours 3 O at 1.88–2.23 Å
Cu ×4 at 0.8895 0.4554 0.1066; neighbours 4 O at 1.96–2.34 Å
W ×4 at 0.5899 0.0471 0.3501; neighbours 5 O at 1.76–2.79 Å
W ×4 at 0.1147 0.4392 0.6389; neighbours 4 O at 1.76–1.80 Å
O ×4 at 0.5264 0.2711 0.8973; neighbours 1 W at 1.81 Å, 1 Cu at 1.93 Å, 1 Ca at 2.36 Å
O ×4 at 0.1752 0.5015 0.0952; neighbours 1 W at 1.76 Å, 1 Cu at 1.96 Å
O ×4 at 0.6884 0.9532 0.9540; neighbours 1 W at 1.80 Å, 2 Ca at 2.31–2.37 Å
O ×4 at 0.5884 0.4085 0.1085; neighbours 1 W at 1.81 Å, 1 Cu at 2.05 Å, 1 Ca at 2.33 Å
O ×4 at 0.9955 0.6132 0.6445; neighbours 1 W at 1.76 Å, 1 Cu at 1.88 Å
O ×4 at 0.7814 0.6081 0.2401; neighbours 2 W at 1.77–2.79 Å, 2 Cu at 2.23–2.34 Å
O ×4 at 0.3738 0.9525 0.7835; neighbours 1 W at 1.76 Å, 1 Ca at 2.36 Å
O ×4 at 0.9469 0.2012 0.0973; neighbours 1 W at 1.78 Å, 1 Ca at 2.28 Å, 1 Cu at 2.33 Å
Volume 196.9 Å³ per formula unit, formation energy -2.019 eV/atom

---

CaCuP
Space group P6_3/mmc (No. 194), 6 atoms in the conventional cell
Cell: a = 4.040 Å, c = 7.755 Å
Ca ×2 at 0.0000 0.0000 0.5000; neighbours 6 P at 3.03 Å, 6 Cu at 3.03 Å, 8 Ca at 3.88–4.04 Å
Cu ×2 at 0.3333 0.6667 0.7500; neighbours 3 P at 2.33 Å, 6 Ca at 3.03 Å
P ×2 at 0.6667 0.3333 0.7500; neighbours 3 Cu at 2.33 Å, 6 Ca at 3.03 Å
Volume 54.8 Å³ per formula unit, formation energy -0.952 eV/atom